Crystal structures of Sm3Tm (computed, from a machine-learned potential, ±3 kJ/mol)

1) I4/mmm, 125.7 Å³ per formula unit, energy above the lowest 4.8 kJ/mol; a = 5.015 Å, c = 9.998 Å
   Sm (0.500, 0.000, 0.750): 4 Tm at 3.54 Å, 8 Sm at 3.54 Å
   Sm (0.000, 0.000, 0.500): 8 Sm at 3.54 Å, 4 Tm at 3.55 Å
   Tm (0.000, 0.000, 0.000): 12 Sm at 3.54 Å
2) P6_3/mmc, 127.2 Å³ per formula unit, energy above the lowest 0.0 kJ/mol; a = 7.161 Å, c = 5.727 Å
   Sm (0.168, 0.336, 0.250): 4 Tm at 3.52–3.58 Å, 8 Sm at 3.54–3.61 Å
   Tm (0.333, 0.667, 0.750): 12 Sm at 3.52–3.58 Å
3) Pm-3m, 125.6 Å³ per formula unit, energy above the lowest 4.9 kJ/mol; a = 5.008 Å
   Sm (0.000, 0.500, 0.500): 8 Sm at 3.54 Å, 4 Tm at 3.54 Å
   Tm (0.000, 0.000, 0.000): 12 Sm at 3.54 Å


Crystal structures of Sm5Bi3 (±5 kJ/mol)

1) Pnma, 249.4 Å³ per formula unit, relative energy 11.6 kJ/mol; a = 12.298 Å, b = 9.696 Å, c = 8.366 Å
   Sm (0.566, 0.054, 0.305): 5 Bi at 3.12–3.60 Å, 10 Sm at 3.44–4.69 Å
   Sm (0.503, 0.250, 0.975): 5 Bi at 3.22–3.29 Å, 10 Sm at 3.44–4.87 Å
   Sm (0.731, 0.250, 0.680): 6 Bi at 3.20–3.59 Å, 12 Sm at 3.59–4.86 Å
   Sm (0.790, 0.250, 0.161): 5 Bi at 3.12–3.44 Å, 12 Sm at 3.56–4.86 Å
   Bi (0.826, 0.007, 0.436): 9 Sm at 3.28–3.60 Å
   Bi (0.978, 0.250, 0.908): 8 Sm at 3.12–3.59 Å
2) P6_3/mcm, 243.2 Å³ per formula unit, relative energy 0.0 kJ/mol; a = 9.287 Å, c = 6.511 Å
   Sm (0.667, 0.333, 0.500): 8 Sm at 3.26–3.92 Å, 6 Bi at 3.30 Å
   Sm (0.754, 0.754, 0.250): 5 Bi at 3.17–3.52 Å, 10 Sm at 3.92–3.98 Å
   Bi (0.389, 0.389, 0.250): 9 Sm at 3.17–3.52 Å


Crystal structures of Sm5Co19 (±4 kcal/mol)

1) P6_3/mmc, 347.1 Å³ per formula unit, relative energy 0.0 kcal/mol; a = 5.001 Å, c = 32.051 Å
   Sm: 12 to 18 Co at 2.89–3.25 Å, 2 to 4 Sm at 3.17–3.83 Å
   Co: 6 to 9 Co at 2.43–2.89 Å, 3 to 6 Sm at 2.89–3.25 Å
2) R-3m, 347.1 Å³ per formula unit, relative energy 0.0 kcal/mol; a = 5.001 Å, c = 48.079 Å
   Sm: 12 to 18 Co at 2.89–3.25 Å, 2 to 4 Sm at 3.17–3.83 Å
   Co: 6 to 9 Co at 2.43–2.89 Å, 3 to 6 Sm at 2.89–3.25 Å